Mixtures of solids and their lowest-energy products at 0 K (calculated, from a machine-learned potential)

Er2Se3 + Pu ⟶ 2 ErSe + PuSe   -24 ± 5 kcal/mol
PI3 + MnI2: no products of lower energy found
TiI4 + RbI: no products of lower energy found
MoF6 + SrF2: no products of lower energy found
NiSe + PdSe: no products of lower energy found
TlBr + AcBr3: no products of lower energy found
GeI4 + BeI2: no products of lower energy found
TbN + 2 Zr ⟶ Tb + Zr2N   -8 ± 8 kcal/mol
EuS + Co: no products of lower energy found
Y2S3 + Na ⟶ YS + NaYS2   -25 ± 5 kcal/mol

CeCl3 + ZnCl2: no products of lower energy found
2 NiS + Mo ⟶ 2 Ni + MoS2   -0.98 ± 0.17 eV
WF6 + SmF3: no products of lower energy found
YBr3 + W: no products of lower energy found

GeTe + Sn = Ge + SnTe
Formation energies (kcal/mol): GeTe -3; Sn 0; Ge 0; SnTe -14.
ΔE = 1×(0) + 1×(-14) − 1×(-3) − 1×(0) = -11 ± 3 kcal/mol

GaCl3 + Pt: no products of lower energy found

LuF3 + LiF = LiLuF4
Formation energies (kcal/mol): LuF3 -402; LiF -148; LiLuF4 -557.
ΔE = 1×(-557) − 1×(-402) − 1×(-148) = -7 ± 1 kcal/mol

3 HF + Tl = H3F2 + TlF
Formation energies (kcal/mol): HF -75.5; Tl 0.0; H3F2 -152.9; TlF -77.9.
ΔE = 1×(-152.9) + 1×(-77.9) − 3×(-75.5) − 1×(0.0) ≈ -4 ± 9 kcal/mol

Pr2S3 + TiS2: no products of lower energy found

OsO2 + WO3: no products of lower energy found

3 PbTe + 2 La = 3 Pb + La2Te3
Formation energies (kcal/mol): PbTe -16; La 0; Pb 0; La2Te3 -211.
ΔE = 3×(0) + 1×(-211) − 3×(-16) − 2×(0) = -163 ± 7 kcal/mol

SbCl3 + Pr = Sb + PrCl3
Formation energies (kcal/mol): SbCl3 -93.44; Pr 0.00; Sb 0.00; PrCl3 -248.90.
ΔE = 1×(0.00) + 1×(-248.90) − 1×(-93.44) − 1×(0.00) ≈ -155 ± 2 kcal/mol

Mn3N2 + 2 Cr -> 3 Mn + 2 CrN   -63 ± 60 kJ/mol
NiCl2 + SnCl4: no products of lower energy found
4 Tl2Te + 4 CuTe -> Tl5Te3 + TlTe + 2 Cu2TlTe2   -56 ± 60 kJ/mol
FeF3 + SbF5: no products of lower energy found